## MoWSe4 polymorphs (calculated, machine-learned potential, ±7 meV/atom)

a) P-3m1, 162.3 Å³ per formula unit, relative energy 21 meV/atom
   Mo: 6 Se at 2.52 Å
   W: 6 Se at 2.52 Å
   Se: 0 to 3 W at 2.52 Å, 0 to 3 Mo at 2.52 Å
b) P3m1, 162.0 Å³ per formula unit, relative energy 21 meV/atom
   Mo: 6 Se at 2.52 Å
   W: 6 Se at 2.52 Å
   Se: 0 to 3 W at 2.52 Å, 0 to 3 Mo at 2.52 Å
c) P3m1, 194.4 Å³ per formula unit, relative energy 41 meV/atom
   Mo: 6 Se at 2.52 Å
   W: 6 Se at 2.52 Å
   Se: 0 to 3 Mo at 2.52 Å, 0 to 3 W at 2.52 Å
d) P-6m2, 120.2 Å³ per formula unit, relative energy 0 meV/atom
   Mo: 6 Se at 2.52 Å
   W: 6 Se at 2.52 Å
   Se: 0 to 3 W at 2.52 Å, 0 to 3 Mo at 2.52 Å

* * *

## MoWTe2SeS polymorphs (±0.9 kcal/mol)

A) P3m1, 174.0 Å³ per formula unit, relative energy 0.3 kcal/mol; a = 3.351 Å, c = 35.789 Å
   Te: 3 Mo at 2.68 Å
   Mo: 6 Te at 2.68 Å, 6 Mo at 3.35 Å
   W: 0 to 6 S at 2.45 Å, 0 to 6 Se at 2.54 Å
   Se: 3 W at 2.54 Å
   S: 3 W at 2.45 Å

B) P3m1, 173.9 Å³ per formula unit, relative energy 4.8 kcal/mol; a = 3.358 Å, c = 35.630 Å
   Te: 0 to 3 Mo at 2.69 Å, 0 to 3 W at 2.69 Å
   Mo: 0 to 6 Te at 2.69 Å, 0 to 6 Mo at 3.36 Å, 0 to 6 S at 2.45 Å
   W: 0 to 6 Te at 2.69 Å, 0 to 6 W at 3.36 Å, 0 to 6 Se at 2.54 Å
   Se: 3 W at 2.54 Å
   S: 3 Mo at 2.45 Å

C) P3m1, 179.5 Å³ per formula unit, relative energy 2.7 kcal/mol; a = 3.352 Å, c = 36.904 Å
   Te: 0 to 3 W at 2.69 Å, 0 to 3 Mo at 2.69 Å
   Mo: 0 to 6 Se at 2.54 Å, 0 to 6 Te at 2.69 Å, 0 to 6 Mo at 3.35 Å
   W: 0 to 6 Te at 2.69 Å, 0 to 6 W at 3.35 Å, 0 to 6 S at 2.45 Å
   Se: 3 Mo at 2.54 Å
   S: 3 W at 2.45 Å

D) P3m1, 175.7 Å³ per formula unit, relative energy 3.0 kcal/mol; a = 3.352 Å, c = 36.104 Å
   Te: 0 to 3 W at 2.69 Å, 0 to 3 Mo at 2.69 Å
   Mo: 0 to 6 Te at 2.69 Å, 0 to 6 Mo at 3.35 Å, 0 to 6 Se at 2.54 Å
   W: 0 to 6 S at 2.45 Å, 0 to 6 Te at 2.69 Å, 0 to 6 W at 3.35 Å
   Se: 3 Mo at 2.54 Å
   S: 3 W at 2.45 Å

E) P3m1, 179.5 Å³ per formula unit, relative energy 0.0 kcal/mol; a = 3.349 Å, c = 36.961 Å
   Te: 3 Mo at 2.69 Å
   Mo: 6 Te at 2.69 Å, 6 Mo at 3.35 Å
   W: 0 to 6 S at 2.45 Å, 0 to 6 Se at 2.54 Å
   Se: 3 W at 2.54 Å
   S: 3 W at 2.45 Å

F) P3m1, 170.5 Å³ per formula unit, relative energy 5.1 kcal/mol; a = 3.358 Å, c = 34.914 Å
   Te: 0 to 3 W at 2.69 Å, 0 to 3 Mo at 2.69 Å
   Mo: 0 to 6 Te at 2.69 Å, 0 to 6 Mo at 3.36 Å, 0 to 6 S at 2.45 Å
   W: 0 to 6 Se at 2.54 Å, 0 to 6 Te at 2.69 Å, 0 to 6 W at 3.36 Å
   Se: 3 W at 2.54 Å
   S: 3 Mo at 2.45 Å

G) P3m1, 174.2 Å³ per formula unit, relative energy 3.0 kcal/mol; a = 3.354 Å, c = 35.758 Å
   Te: 0 to 3 W at 2.69 Å, 0 to 3 Mo at 2.69 Å
   Mo: 0 to 6 Se at 2.54 Å, 0 to 6 Te at 2.69 Å, 0 to 6 Mo at 3.35 Å
   W: 0 to 6 S at 2.45 Å, 0 to 6 Te at 2.69 Å, 0 to 6 W at 3.35 Å
   Se: 3 Mo at 2.54 Å
   S: 3 W at 2.45 Å

H) P3m1, 175.7 Å³ per formula unit, relative energy 2.9 kcal/mol; a = 3.354 Å, c = 36.074 Å
   Te: 0 to 3 Mo at 2.69 Å, 0 to 3 W at 2.69 Å
   Mo: 0 to 6 Te at 2.69 Å, 0 to 6 Mo at 3.35 Å, 0 to 6 Se at 2.54 Å
   W: 0 to 6 Te at 2.69 Å, 0 to 6 W at 3.35 Å, 0 to 6 S at 2.45 Å
   Se: 3 Mo at 2.54 Å
   S: 3 W at 2.45 Å

* * *

## MoWTe4 polymorphs (±4 kJ/mol)

a) P3m1, 200.3 Å³ per formula unit, relative energy 0.1 kJ/mol
   Te: 0 to 3 W at 2.71 Å, 0 to 3 Mo at 2.71 Å
   Mo: 6 Te at 2.71 Å, 6 Mo at 3.51 Å
   W: 6 Te at 2.71 Å, 6 W at 3.51 Å
b) P3m1, 239.7 Å³ per formula unit, relative energy 13.4 kJ/mol
   Te: 0 to 3 Mo at 2.71 Å, 0 to 3 W at 2.71 Å
   Mo: 6 Te at 2.71 Å, 6 Mo at 3.51 Å
   W: 6 Te at 2.71 Å, 6 W at 3.51 Å
c) P-3m1, 201.0 Å³ per formula unit, relative energy 0.2 kJ/mol
   Te: 0 to 3 W at 2.72 Å, 0 to 3 Mo at 2.71 Å
   Mo: 6 Te at 2.71 Å, 6 Mo at 3.51 Å
   W: 6 Te at 2.72 Å, 6 W at 3.51 Å
d) P-3m1, 200.0 Å³ per formula unit, relative energy 0.0 kJ/mol
   Te: 0 to 3 Mo at 2.71 Å, 0 to 3 W at 2.71 Å
   Mo: 6 Te at 2.71 Å, 6 Mo at 3.51 Å
   W: 6 Te at 2.71 Å, 6 W at 3.51 Å

* * *

## MoWTeS3 polymorphs (±0.9 kcal/mol)

1) P3m1, 153.0 Å³ per formula unit, relative energy 5.7 kcal/mol; a = 3.234 Å, c = 33.799 Å
   Te: 3 W at 2.68 Å, 6 Te at 3.23 Å
   Mo: 6 S at 2.42 Å
   W: 0 to 6 S at 2.42 Å, 0 to 6 Te at 2.68 Å, 0 to 6 W at 3.23 Å
   S: 0 to 3 Mo at 2.42 Å, 0 to 3 W at 2.42 Å

2) P3m1, 158.3 Å³ per formula unit, relative energy 0.0 kcal/mol; a = 3.230 Å, c = 35.031 Å
   Te: 3 Mo at 2.67 Å, 6 Te at 3.23 Å
   Mo: 0 to 6 Te at 2.67 Å, 0 to 6 Mo at 3.23 Å, 0 to 6 S at 2.42 Å
   W: 6 S at 2.42 Å
   S: 0 to 3 Mo at 2.42 Å, 0 to 3 W at 2.42 Å

3) P3m1, 158.0 Å³ per formula unit, relative energy 0.1 kcal/mol; a = 3.230 Å, c = 34.992 Å
   Te: 3 Mo at 2.67 Å, 6 Te at 3.23 Å
   Mo: 0 to 6 S at 2.42 Å, 0 to 6 Te at 2.67 Å, 0 to 6 Mo at 3.23 Å
   W: 6 S at 2.42 Å
   S: 0 to 3 W at 2.42 Å, 0 to 3 Mo at 2.42 Å

4) P3m1, 158.5 Å³ per formula unit, relative energy 5.3 kcal/mol; a = 3.235 Å, c = 34.984 Å
   Te: 3 W at 2.68 Å, 6 Te at 3.23 Å
   Mo: 6 S at 2.42 Å
   W: 0 to 6 Te at 2.68 Å, 0 to 6 W at 3.23 Å, 0 to 6 S at 2.42 Å
   S: 0 to 3 Mo at 2.42 Å, 0 to 3 W at 2.42 Å